Relaxed crystal structure (computed, machine-learned potential, ±3 kJ/mol per atom)

### Ti3V2WP6O24
Space group P1 (No. 1), 36 atoms in the conventional cell
Cell: a = 8.465 Å, b = 8.470 Å, c = 8.481 Å, α = 61.09 °, β = 61.28 °, γ = 61.20 °
Ti ×1; neighbours 6 O at 1.87–2.03 Å
Ti ×1; neighbours 6 O at 1.96–2.05 Å, 1 V at 2.84 Å
Ti ×1; neighbours 6 O at 1.95–2.07 Å
V ×1; neighbours 6 O at 2.15–2.20 Å, 1 Ti at 2.84 Å
V ×1; neighbours 6 O at 2.18 Å
P ×1; neighbours 4 O at 1.50–1.55 Å
P ×1; neighbours 4 O at 1.50–1.55 Å
P ×1; neighbours 4 O at 1.50–1.55 Å
P ×1; neighbours 4 O at 1.50–1.56 Å
P ×1; neighbours 4 O at 1.50–1.55 Å
P ×1; neighbours 4 O at 1.50–1.56 Å
W ×1; neighbours 6 O at 1.98–2.08 Å
O ×1; neighbours 1 P at 1.50 Å, 1 Ti at 1.96 Å
O ×1; neighbours 1 P at 1.50 Å, 1 Ti at 1.96 Å
O ×1; neighbours 1 P at 1.50 Å, 1 Ti at 1.95 Å
O ×1; neighbours 1 P at 1.54 Å, 1 Ti at 2.05 Å, 1 V at 2.15 Å
O ×1; neighbours 1 P at 1.52 Å, 1 W at 2.00 Å
O ×1; neighbours 1 P at 1.55 Å, 1 Ti at 2.01 Å, 1 V at 2.18 Å
O ×1; neighbours 1 P at 1.54 Å, 1 Ti at 2.05 Å, 1 V at 2.15 Å
O ×1; neighbours 1 P at 1.55 Å, 1 Ti at 2.03 Å, 1 V at 2.18 Å
O ×1; neighbours 1 P at 1.50 Å, 1 Ti at 1.96 Å
O ×1; neighbours 1 P at 1.55 Å, 1 Ti at 2.02 Å, 1 V at 2.18 Å
O ×1; neighbours 1 P at 1.56 Å, 1 W at 2.06 Å, 1 V at 2.20 Å
O ×1; neighbours 1 P at 1.50 Å, 1 Ti at 1.96 Å
O ×1; neighbours 1 P at 1.53 Å, 1 W at 1.98 Å
O ×1; neighbours 1 P at 1.54 Å, 1 Ti at 2.05 Å, 1 V at 2.16 Å
O ×1; neighbours 1 P at 1.53 Å, 1 Ti at 2.06 Å, 1 V at 2.19 Å
O ×1; neighbours 1 P at 1.53 Å, 1 W at 1.98 Å
O ×1; neighbours 1 P at 1.53 Å, 1 Ti at 2.06 Å, 1 V at 2.18 Å
O ×1; neighbours 1 P at 1.55 Å, 1 W at 2.08 Å, 1 V at 2.18 Å
O ×1; neighbours 1 P at 1.53 Å, 1 Ti at 2.07 Å, 1 V at 2.18 Å
O ×1; neighbours 1 P at 1.50 Å, 1 Ti at 1.97 Å
O ×1; neighbours 1 P at 1.56 Å, 1 W at 2.05 Å, 1 V at 2.20 Å
O ×1; neighbours 1 P at 1.54 Å, 1 Ti at 1.87 Å
O ×1; neighbours 1 P at 1.54 Å, 1 Ti at 1.87 Å
O ×1; neighbours 1 P at 1.54 Å, 1 Ti at 1.87 Å
Volume 441.5 Å³ per formula unit, formation energy -9099 kJ/mol

* * *

Relaxed crystal structures (±0.05 eV per atom)

### Sr4CaCo2S2O6
Space group P-4m2 (No. 115), 15 atoms in the conventional cell
Cell: a = 3.879 Å, c = 16.580 Å
Sr ×2 at 0.5000 0.0000 0.7052
Sr ×2 at 0.5000 0.0000 0.9152
Ca ×1 at 0.0000 0.0000 0.5000
Co ×2 at 0.0000 0.5000 0.8243
S ×2 at 0.0000 0.5000 0.6133
O ×2 at 0.5000 0.5000 0.8030
O ×2 at 0.0000 0.0000 0.8028
O ×2 at 0.0000 0.5000 0.9361
Volume 249.5 Å³ per formula unit, formation energy -34.29 eV per formula unit
Same arrangement of atoms: Sr4CaCr2S2O6

### NdFe3O6
Space group R3 (No. 146), 30 atoms in the conventional cell
Cell: a = 5.272 Å, c = 13.726 Å
Nd ×3 at 0.0000 0.0000 0.8820
Fe ×3 at 0.6667 0.3333 0.6870
Fe ×3 at 0.3333 0.6667 0.8090
Fe ×3 at 0.6667 0.3333 0.9851
O ×9 at 0.6744 0.6923 0.7421
O ×9 at 0.0221 0.5925 0.9145
Volume 110.1 Å³ per formula unit, formation energy -21.94 eV per formula unit

### W2P2O11
Space group Pnma (No. 62), 60 atoms in the conventional cell
Cell: a = 15.687 Å, b = 6.240 Å, c = 7.927 Å
P ×4 at 0.5846 0.7500 0.5937
P ×4 at 0.7541 0.7500 0.0095
W ×4 at 0.5603 0.2500 0.7379
W ×4 at 0.6975 0.2500 0.1030
O ×4 at 0.4814 0.2500 0.5466
O ×4 at 0.6524 0.2500 0.5421
O ×8 at 0.4322 0.4441 0.2908
O ×4 at 0.7638 0.2500 0.3199
O ×4 at 0.1577 0.2500 0.6208
O ×4 at 0.1029 0.2500 0.2955
O ×4 at 0.9869 0.2500 0.6056
O ×8 at 0.2087 0.9435 0.4098
O ×4 at 0.3273 0.2500 0.4811
Volume 194.0 Å³ per formula unit, formation energy -34.73 eV per formula unit

### Li5Pt2H9
Space group I4/mcm (No. 140), 64 atoms in the conventional cell
Cell: a = 8.250 Å, c = 8.428 Å
Li ×16 at 0.8507 0.3507 0.3415
Li ×4 at 0.5000 0.5000 0.0000
H ×32 at 0.7738 0.0748 0.3645
H ×4 at 0.0000 0.5000 0.0000
Pt ×8 at 0.6582 0.1582 0.5000
Volume 143.4 Å³ per formula unit, formation energy -6.55 eV per formula unit

### PdBi
Space group P6_3/mmc (No. 194), 4 atoms in the conventional cell
Cell: a = 4.205 Å, c = 5.677 Å
Bi ×2 at 0.3333 0.6667 0.2500
Pd ×2 at 0.0000 0.0000 0.5000
Volume 43.5 Å³ per formula unit, formation energy -0.66 eV per formula unit
Same arrangement of atoms: IrSn, AuSn, CoSb, CuAs

### SrLa2O4
Space group Pnma (No. 62), 28 atoms in the conventional cell
Cell: a = 10.209 Å, b = 3.660 Å, c = 12.324 Å
Sr ×4 at 0.2592 0.2500 0.6458
La ×4 at 0.1029 0.2500 0.8931
La ×4 at 0.0612 0.2500 0.3796
O ×4 at 0.9813 0.7500 0.2885
O ×4 at 0.0608 0.2500 0.0860
O ×4 at 0.1499 0.7500 0.5070
O ×4 at 0.2289 0.7500 0.8049
Volume 115.1 Å³ per formula unit, formation energy -24.38 eV per formula unit